MnAlH15P2O15 polymorphs (calculated, ±5 kcal/mol)

1) P1, 290.5 Å³ per formula unit, relative energy 0.5 kcal/mol; a = 6.842 Å, b = 9.542 Å, c = 9.739 Å, α = 99.6 °, β = 107.8 °, γ = 99.5 °
   Mn: 6 O at 2.15–2.20 Å
   Al: 6 O at 1.84–1.92 Å
   P: 4 O at 1.51–1.59 Å
   H: 1 O at 0.96–1.00 Å
   O: 0 to 2 H at 0.96–1.00 Å, 0 to 1 Mn at 2.15–2.20 Å, 0 to 1 P at 1.51–1.59 Å, 0 to 2 Al at 1.84–1.92 Å

2) P-1, 291.6 Å³ per formula unit, relative energy 0.0 kcal/mol; a = 6.844 Å, b = 9.362 Å, c = 9.880 Å, α = 100.2 °, β = 107.6 °, γ = 97.2 °
   Mn: 6 O at 2.12–2.23 Å
   Al: 6 O at 1.85–1.93 Å
   P: 4 O at 1.51–1.60 Å
   H: 1 O at 0.97–1.00 Å
   O: 0 to 1 P at 1.51–1.60 Å, 0 to 1 Mn at 2.12–2.23 Å, 0 to 2 Al at 1.85–1.93 Å, 0 to 2 H at 0.97–1.00 Å


MnAsO4 polymorphs (±7 meV/atom)

1) P2_1/c, 70.3 Å³ per formula unit, energy above the lowest 0 meV/atom; a = 4.766 Å, b = 8.918 Å, c = 7.933 Å, β = 123.5 °
   Mn (0.000, 0.500, 0.000): 6 O at 1.86–2.40 Å
   Mn (0.500, 0.000, 0.000): 6 O at 1.87–2.20 Å
   As (0.187, 0.320, 0.722): 4 O at 1.67–1.71 Å
   O (0.252, 0.122, 0.441): 1 As at 1.67 Å, 1 Mn at 1.86 Å
   O (0.171, 0.877, 0.987): 1 As at 1.67 Å, 1 Mn at 1.87 Å
   O (0.480, 0.621, 0.282): 1 As at 1.69 Å, 2 Mn at 1.99–2.40 Å
   O (0.856, 0.630, 0.771): 1 As at 1.71 Å, 2 Mn at 1.93–2.20 Å

2) P2_1/c, 73.0 Å³ per formula unit, energy above the lowest 38 meV/atom; a = 5.959 Å, b = 4.887 Å, c = 10.031 Å, β = 91.8 °
   Mn (0.758, 0.569, 0.222): 6 O at 1.87–2.45 Å
   As (0.739, 0.400, 0.908): 4 O at 1.67–1.70 Å
   O (0.763, 0.158, 0.572): 1 As at 1.67 Å, 1 Mn at 1.88 Å
   O (0.751, 0.738, 0.883): 1 As at 1.67 Å, 1 Mn at 1.87 Å
   O (0.510, 0.245, 0.838): 1 As at 1.70 Å, 2 Mn at 1.92–2.45 Å
   O (0.941, 0.230, 0.824): 1 As at 1.70 Å, 2 Mn at 2.08–2.11 Å


MnAu2Zn polymorphs (±0.6 kcal/mol)

A) Fm-3m, 63.0 Å³ per formula unit, relative energy 0.0 kcal/mol; a = 6.316 Å
   Mn (0.000, 0.000, 0.000): 8 Au at 2.73 Å, 6 Zn at 3.16 Å
   Zn (0.000, 0.000, 0.500): 8 Au at 2.73 Å, 6 Mn at 3.16 Å
   Au (0.250, 0.750, 0.750): 4 Mn at 2.73 Å, 4 Zn at 2.73 Å, 6 Au at 3.16 Å
B) I-4m2, 62.9 Å³ per formula unit, relative energy 1.3 kcal/mol; a = 3.923 Å, c = 8.173 Å
   Mn (0.000, 0.000, 0.000): 8 Au at 2.77–2.83 Å, 4 Zn at 2.83 Å
   Zn (0.500, 0.000, 0.750): 8 Au at 2.77–2.83 Å, 4 Mn at 2.83 Å
   Au (0.500, 0.500, 0.000): 4 Mn at 2.77 Å, 4 Au at 2.83 Å, 4 Zn at 2.83 Å
   Au (0.000, 0.500, 0.750): 4 Zn at 2.77 Å, 4 Mn at 2.83 Å, 4 Au at 2.83 Å


MnAu3 polymorphs

A) P6_3/mmc, 65.9 Å³ per formula unit, relative energy 0.0 kcal/mol
   Mn: 12 Au at 2.84–2.86 Å
   Au: 8 Au at 2.82–2.88 Å, 4 Mn at 2.84–2.86 Å
B) R-3m, 66.0 Å³ per formula unit, relative energy 12.4 kcal/mol
   Mn: 6 Au at 2.72 Å, 6 Mn at 2.91 Å
   Au: 3 Mn at 2.72 Å, 9 Au at 2.89–2.91 Å
   Au: 12 Au at 2.89–2.91 Å
C) Pm-3m, 66.2 Å³ per formula unit, relative energy 2.5 kcal/mol
   Mn: 12 Au at 2.86 Å
   Au: 4 Mn at 2.86 Å, 8 Au at 2.86 Å


MnB polymorphs (±7 meV/atom)

a) P4_2/ncm, 23.3 Å³ per formula unit, relative energy 572 meV/atom
   Mn: 5 B at 2.05–2.15 Å, 6 Mn at 2.46–2.65 Å
   B: 1 B at 1.68 Å, 5 Mn at 2.05–2.15 Å
b) Pnma, 16.8 Å³ per formula unit, relative energy 0 meV/atom
   Mn: 7 B at 2.17–2.23 Å, 10 Mn at 2.63–2.97 Å
   B: 2 B at 1.79 Å, 7 Mn at 2.17–2.23 Å


MnB4 polymorphs (±0.8 kcal/mol)

A) Pnnm, 36.2 Å³ per formula unit, energy above the lowest 0.0 kcal/mol; a = 4.627 Å, b = 5.349 Å, c = 2.926 Å
   Mn (0.500, 0.000, 0.000): 12 B at 2.01–2.25 Å, 2 Mn at 2.93 Å
   B (0.661, 0.371, 0.000): 4 B at 1.72–1.87 Å, 3 Mn at 2.12–2.25 Å
   B (0.738, 0.685, 0.000): 4 B at 1.72–1.87 Å, 3 Mn at 2.01–2.14 Å
B) Immm, 36.6 Å³ per formula unit, energy above the lowest 2.3 kcal/mol; a = 2.946 Å, b = 4.637 Å, c = 5.361 Å
   Mn (0.500, 0.500, 0.500): 12 B at 2.06–2.19 Å, 2 Mn at 2.95 Å
   B (0.500, 0.703, 0.841): 4 B at 1.71–1.88 Å, 3 Mn at 2.06–2.19 Å